# Crystal structure (computed, ±0.7 kcal/mol per atom)

MgCrVS4
Space group Imma (No. 74), 28 atoms in the conventional cell
Cell: a = 7.103 Å, b = 7.174 Å, c = 10.297 Å
Mg ×4; neighbours 4 S at 2.40 Å
V ×4; neighbours 6 S at 2.44–2.46 Å
Cr ×4; neighbours 6 S at 2.41 Å
S ×8; neighbours 1 Mg at 2.40 Å, 2 Cr at 2.41 Å, 1 V at 2.46 Å
S ×8; neighbours 1 Mg at 2.41 Å, 1 Cr at 2.42 Å, 2 V at 2.44 Å
Volume 131.2 Å³ per formula unit, formation energy -192 kcal/mol

# Crystal structures (±0.03 eV per atom)

MgCr2V2S8
Space group Imm2 (No. 44), 26 atoms in the conventional cell
Cell: a = 6.786 Å, b = 7.158 Å, c = 9.635 Å
Mg ×2; neighbours 4 S at 2.35–2.37 Å
V ×4; neighbours 6 S at 2.22–2.55 Å, 1 V at 2.84 Å
Cr ×4; neighbours 6 S at 2.38–2.44 Å
S ×4; neighbours 1 V at 2.22 Å, 2 Cr at 2.44 Å
S ×4; neighbours 1 Mg at 2.35 Å, 1 Cr at 2.38 Å, 2 V at 2.51 Å
S ×4; neighbours 1 Mg at 2.37 Å, 2 Cr at 2.38 Å, 1 V at 2.55 Å
S ×4; neighbours 2 V at 2.28 Å, 1 Cr at 2.41 Å
Volume 234.0 Å³ per formula unit, formation energy -13.23 eV per formula unit

Mg2Cr3VS8
Space group R-3m (No. 166), 42 atoms in the conventional cell
Cell: a = 7.177 Å, c = 17.546 Å
Mg ×6; neighbours 4 S at 2.40 Å
V ×3; neighbours 6 S at 2.44 Å
Cr ×9; neighbours 6 S at 2.41 Å
S ×6; neighbours 1 Mg at 2.41 Å, 3 Cr at 2.42 Å
S ×18; neighbours 1 Mg at 2.40 Å, 2 Cr at 2.41 Å, 1 V at 2.44 Å
Volume 260.9 Å³ per formula unit, formation energy -16.46 eV per formula unit
Same arrangement of atoms: Mg2Cr3InS8, Li2Fe3SbO8, Mg2SmMo3S8, Li2Mn3FeO8

Mg2Cr3WS8
Space group R-3m (No. 166), 42 atoms in the conventional cell
Cell: a = 7.188 Å, c = 17.684 Å
Mg ×6; neighbours 4 S at 2.41 Å
Cr ×9; neighbours 6 S at 2.42 Å
W ×3; neighbours 6 S at 2.47 Å
S ×6; neighbours 1 Mg at 2.41 Å, 3 Cr at 2.42 Å
S ×18; neighbours 1 Mg at 2.41 Å, 2 Cr at 2.42 Å, 1 W at 2.47 Å
Volume 263.8 Å³ per formula unit, formation energy -14.16 eV per formula unit
Same arrangement of atoms: Mg2SmV3S8, Mg2Co3MoS8, Mg2La3VS8, Mg2Fe3TiS8